Relaxed crystal structure (calculated, ±0.7 kcal/mol per atom)

BaSr2In6O12
Space group P-6 (No. 174), 21 atoms in the conventional cell
Cell: a = 9.922 Å, c = 3.291 Å
Ba ×1; neighbours 9 O at 2.71–2.99 Å
Sr ×1; neighbours 9 O at 2.49–3.08 Å
Sr ×1; neighbours 9 O at 2.46–3.29 Å
In ×3; neighbours 6 O at 2.15–2.22 Å
In ×3; neighbours 6 O at 2.14–2.25 Å
O ×3; neighbours 3 In at 2.18–2.25 Å, 2 Sr at 2.46 Å
O ×3; neighbours 3 In at 2.17–2.22 Å, 2 Sr at 2.49 Å
O ×3; neighbours 3 In at 2.14 Å, 1 Ba at 2.71 Å, 1 Sr at 3.08 Å
O ×3; neighbours 3 In at 2.19 Å, 2 Ba at 2.99 Å, 1 Sr at 3.29 Å
Volume 280.5 Å³ per formula unit, formation energy -1108 kcal/mol